# Crystal structures (calculated, machine-learned potential, ±1.2 kcal/mol per atom)

RuC8N6
Space group Pmna (No. 53), 30 atoms in the conventional cell
Cell: a = 7.283 Å, b = 5.129 Å, c = 10.314 Å
Ru ×2 at 0.0000 0.5000 0.5000; neighbours 6 N at 2.02 Å
C ×4 at 0.5000 0.1213 0.7560; neighbours 1 N at 1.16 Å, 1 C at 1.40 Å
C ×4 at 0.5000 0.9292 0.6593; neighbours 3 C at 1.40 Å
C ×8 at 0.6634 0.8150 0.6157; neighbours 1 N at 1.16 Å, 1 C at 1.40 Å
N ×8 at 0.7942 0.7140 0.5760; neighbours 1 C at 1.16 Å, 1 Ru at 2.02 Å
N ×4 at 0.5000 0.2741 0.8390; neighbours 1 C at 1.16 Å, 1 Ru at 2.02 Å
Volume 192.6 Å³ per formula unit, formation energy 158 kcal/mol

Ru2C3N6
Space group C2/c (No. 15), 44 atoms in the conventional cell
Cell: a = 9.314 Å, b = 5.166 Å, c = 10.128 Å, β = 108.13 °
Ru ×8 at 0.9236 0.2721 0.4981; neighbours 6 N at 2.00–2.13 Å
C ×8 at 0.8291 0.5849 0.2369; neighbours 2 N at 1.22 Å
C ×4 at 0.5000 0.5699 0.2500; neighbours 2 N at 1.23 Å
N ×8 at 0.8853 0.5650 0.3624; neighbours 1 C at 1.22 Å, 2 Ru at 2.00–2.08 Å
N ×8 at 0.5279 0.5677 0.3772; neighbours 1 C at 1.23 Å, 2 Ru at 2.07–2.13 Å
N ×8 at 0.7201 0.1138 0.3897; neighbours 1 C at 1.23 Å, 2 Ru at 2.04–2.09 Å
Volume 115.8 Å³ per formula unit, formation energy 119 kcal/mol


# Crystal structures (±3 kJ/mol per atom)

CN2S
Space group P1 (No. 1), 16 atoms in the conventional cell
Cell: a = 4.691 Å, b = 7.156 Å, c = 7.251 Å, α = 89.46 °, β = 81.44 °, γ = 85.64 °
C ×1; neighbours 2 N at 1.23 Å
C ×1; neighbours 2 N at 1.23 Å
C ×1; neighbours 2 N at 1.23 Å
C ×1; neighbours 2 N at 1.23 Å
S ×1; neighbours 2 N at 1.70 Å
S ×1; neighbours 2 N at 1.70 Å
S ×1; neighbours 2 N at 1.71 Å
S ×1; neighbours 2 N at 1.71 Å
N ×1; neighbours 1 C at 1.23 Å, 1 S at 1.71 Å
N ×1; neighbours 1 C at 1.23 Å, 1 S at 1.71 Å
N ×1; neighbours 1 C at 1.23 Å, 1 S at 1.71 Å
N ×1; neighbours 1 C at 1.23 Å, 1 S at 1.71 Å
N ×1; neighbours 1 C at 1.23 Å, 1 S at 1.70 Å
N ×1; neighbours 1 C at 1.23 Å, 1 S at 1.71 Å
N ×1; neighbours 1 C at 1.23 Å, 1 S at 1.70 Å
N ×1; neighbours 1 C at 1.23 Å, 1 S at 1.71 Å
Volume 60.0 Å³ per formula unit, formation energy 301 kJ/mol

---

CN2S
Space group P2_1/c (No. 14), 16 atoms in the conventional cell
Cell: a = 4.438 Å, b = 8.695 Å, c = 7.509 Å, β = 91.91 °
C ×4; neighbours 1 N at 1.16 Å, 1 S at 1.94 Å
S ×4; neighbours 1 N at 1.46 Å, 1 C at 1.94 Å
N ×4; neighbours 1 S at 1.46 Å
N ×4; neighbours 1 C at 1.16 Å
Volume 72.4 Å³ per formula unit, formation energy 421 kJ/mol

---

C2N2S9
Space group P2_1 (No. 4), 26 atoms in the conventional cell
Cell: a = 8.235 Å, b = 5.868 Å, c = 12.053 Å, β = 102.07 °
C ×2; neighbours 1 N at 1.16 Å, 1 S at 1.70 Å
C ×2; neighbours 1 N at 1.16 Å, 1 S at 1.69 Å
S ×2; neighbours 1 C at 1.70 Å, 1 S at 2.08 Å
S ×2; neighbours 2 S at 2.05–2.08 Å
S ×2; neighbours 2 S at 2.05–2.07 Å
S ×2; neighbours 2 S at 2.06 Å
S ×2; neighbours 2 S at 2.06 Å
S ×2; neighbours 2 S at 2.06 Å
S ×2; neighbours 2 S at 2.05–2.07 Å
S ×2; neighbours 2 S at 2.05–2.08 Å
S ×2; neighbours 1 C at 1.69 Å, 1 S at 2.08 Å
N ×2; neighbours 1 C at 1.16 Å
N ×2; neighbours 1 C at 1.16 Å
Volume 284.8 Å³ per formula unit, formation energy 304 kJ/mol

---

CN2S2
Space group P2_1/c (No. 14), 40 atoms in the conventional cell
Cell: a = 6.634 Å, b = 11.674 Å, c = 9.237 Å, β = 121.76 °
C ×4; neighbours 2 N at 1.33 Å, 1 C at 1.47 Å
C ×4; neighbours 1 N at 1.29 Å, 1 C at 1.47 Å, 1 S at 1.74 Å
S ×4; neighbours 1 N at 1.64 Å, 1 S at 2.11 Å
S ×4; neighbours 1 N at 1.64 Å, 1 S at 2.11 Å
S ×4; neighbours 1 N at 1.66 Å, 1 C at 1.74 Å
S ×4; neighbours 2 N at 1.63–1.67 Å
N ×4; neighbours 2 S at 1.63–1.66 Å
N ×4; neighbours 1 C at 1.33 Å, 1 S at 1.64 Å
N ×4; neighbours 1 C at 1.33 Å, 1 S at 1.64 Å
N ×4; neighbours 1 C at 1.29 Å, 1 S at 1.67 Å
Volume 76.0 Å³ per formula unit, formation energy 258 kJ/mol